# Relaxed crystal structure (calculated, ±0.03 eV/atom)

KBr3
Space group Cm (No. 8), 16 atoms in the conventional cell
Cell: a = 8.004 Å, b = 8.058 Å, c = 8.243 Å, β = 90.11 °
K ×2; neighbours 7 Br at 3.25–3.49 Å
K ×2; neighbours 7 Br at 3.25–3.49 Å
Br ×2; neighbours 4 Br at 2.82–2.86 Å, 1 K at 3.49 Å
Br ×4; neighbours 2 Br at 2.82–2.86 Å, 3 K at 3.25–3.29 Å
Br ×2; neighbours 4 Br at 2.82–2.86 Å, 1 K at 3.49 Å
Br ×4; neighbours 2 Br at 2.82–2.86 Å, 3 K at 3.25–3.28 Å
Volume 132.9 Å³ per formula unit, formation energy -0.828 eV/atom


# Relaxed crystal structures

### InPb4Te5
Space group R-3m (No. 166), 30 atoms in the conventional cell
Cell: a = 4.472 Å, c = 55.805 Å
In ×3 at 0.3333 0.6667 0.6667
Te ×6 at 0.6667 0.3333 0.6360
Te ×3 at 0.0000 0.0000 0.5000
Te ×6 at 0.3333 0.6667 0.5679
Pb ×6 at 0.0000 0.0000 0.3984
Pb ×6 at 0.3333 0.6667 0.4661
Volume 322.2 Å³ per formula unit, formation energy -0.335 eV/atom
Same arrangement of atoms: Mn4VSe5, ZnNi4O5, Pb4SnSe5, YbSm4S5

---

### ZnMnSe2
Space group R3m (No. 160), 12 atoms in the conventional cell
Cell: a = 4.067 Å, c = 20.127 Å
Mn ×3 at 0.6667 0.3333 0.3342
Zn ×3 at 0.0000 0.0000 0.4999
Se ×3 at 0.6667 0.3333 0.4608
Se ×3 at 0.0000 0.0000 0.6218
Volume 96.1 Å³ per formula unit, formation energy -0.926 eV/atom
Same arrangement of atoms: InGaP2, CoMnN2, Ga2BiAs, MnCdTe2

---

### K4MnTi3P6O24
Space group P2_1 (No. 4), 76 atoms in the conventional cell
Cell: a = 9.850 Å, b = 9.838 Å, c = 9.867 Å, β = 90.18 °
K ×2 at 0.6929 0.0637 0.9384
K ×2 at 0.5526 0.7987 0.2873
K ×2 at 0.1780 0.9340 0.5646
K ×2 at 0.0398 0.2042 0.1978
Ti ×2 at 0.6678 0.4154 0.0883
Ti ×2 at 0.6075 0.6404 0.6435
Ti ×2 at 0.1588 0.5892 0.4119
Mn ×2 at 0.1057 0.3533 0.8558
P ×2 at 0.7109 0.1359 0.2790
P ×2 at 0.6122 0.7190 0.9564
P ×2 at 0.5277 0.9610 0.6295
P ×2 at 0.2108 0.8770 0.2279
P ×2 at 0.1274 0.2695 0.5367
P ×2 at 0.0201 0.0400 0.8720
O ×2 at 0.7475 0.3550 0.9204
O ×2 at 0.7055 0.7940 0.0498
O ×2 at 0.7343 0.2771 0.2159
O ×2 at 0.6815 0.4678 0.7000
O ×2 at 0.6665 0.7242 0.8091
O ×2 at 0.6748 0.0036 0.6540
O ×2 at 0.5916 0.5688 0.9954
O ×2 at 0.5603 0.0932 0.2704
O ×2 at 0.5490 0.4810 0.2375
O ×2 at 0.5433 0.5528 0.4752
O ×2 at 0.5230 0.8135 0.5792
O ×2 at 0.5288 0.2848 0.0368
O ×2 at 0.2537 0.6506 0.5699
O ×2 at 0.2240 0.1967 0.4357
O ×2 at 0.2231 0.7380 0.2993
O ×2 at 0.2038 0.5353 0.7957
O ×2 at 0.1807 0.2511 0.6776
O ×2 at 0.1748 0.0073 0.8600
O ×2 at 0.1124 0.4201 0.4983
O ×2 at 0.0727 0.9385 0.2424
O ×2 at 0.0355 0.5286 0.2761
O ×2 at 0.0530 0.4332 0.0479
O ×2 at 0.0008 0.1806 0.9274
O ×2 at 0.0124 0.7028 0.4883
Volume 478.1 Å³ per formula unit, formation energy -2.781 eV/atom